# Numbers of Te neighbours of Tl, 65 sites with Te alone (calculated)

{"neighbours": "6", "share": "63%"}
{"neighbours": "4", "share": "14%"}
{"neighbours": "8", "share": "9%"}
{"neighbours": "3", "share": "8%"}
{"neighbours": "5", "share": "5%"}
{"neighbours": "other", "share": "2%"}


# Numbers of F neighbours of Tm, 25 sites with F alone

- 8: share 40%
- 7: share 28%
- 6: share 20%
- 5: share 4%
- 12: share 4%
- 14: share 4%